# Relaxed crystal structures (computed, from a machine-learned potential, ±0.03 eV/atom)

In3AsSe3
Space group Pmn2_1 (No. 31), 14 atoms in the conventional cell
Cell: a = 4.132 Å, b = 16.447 Å, c = 5.868 Å
In ×2; neighbours 4 Se at 2.51–2.64 Å
In ×2; neighbours 3 Se at 2.52–2.64 Å, 1 As at 2.61 Å
In ×2; neighbours 3 As at 2.58 Å, 1 Se at 2.60 Å
As ×2; neighbours 4 In at 2.58–2.61 Å
Se ×2; neighbours 2 In at 2.51 Å
Se ×2; neighbours 3 In at 2.61–2.64 Å
Se ×2; neighbours 3 In at 2.60–2.64 Å
Volume 199.4 Å³ per formula unit, formation energy -0.554 eV/atom

Li5Mn3O8
Space group P2/m (No. 10), 16 atoms in the conventional cell
Cell: a = 5.036 Å, b = 2.820 Å, c = 9.577 Å, β = 99.04 °
Li ×1; neighbours 6 O at 2.14–2.20 Å
Li ×1; neighbours 6 O at 2.09–2.21 Å
Li ×1; neighbours 6 O at 2.03–2.06 Å
Li ×2; neighbours 6 O at 1.97–2.16 Å
Mn ×1; neighbours 6 O at 1.92–2.15 Å, 2 Mn at 2.82 Å
Mn ×2; neighbours 6 O at 1.77–2.11 Å, 2 Mn at 2.82 Å
O ×2; neighbours 2 Mn at 1.90 Å, 4 Li at 2.03–2.14 Å
O ×2; neighbours 1 Mn at 1.77 Å, 5 Li at 1.97–2.20 Å
O ×2; neighbours 3 Mn at 1.94–2.15 Å, 3 Li at 2.06–2.09 Å
O ×2; neighbours 3 Mn at 1.92–2.11 Å, 3 Li at 2.16–2.21 Å
Volume 134.3 Å³ per formula unit, formation energy -2.154 eV/atom

BaSrTbSnO6
Space group P222 (No. 16), 40 atoms in the conventional cell
Cell: a = 8.290 Å, b = 8.306 Å, c = 8.317 Å
Ba ×1; neighbours 12 O at 2.89–3.04 Å
Ba ×1; neighbours 12 O at 2.88–2.99 Å
Ba ×1; neighbours 12 O at 2.73–3.12 Å
Ba ×1; neighbours 12 O at 2.75–3.26 Å
Sr ×1; neighbours 12 O at 2.60–3.24 Å
Sr ×1; neighbours 12 O at 2.63–3.22 Å
Sr ×1; neighbours 12 O at 2.65–3.28 Å
Sr ×1; neighbours 12 O at 2.62–3.14 Å
Tb ×4; neighbours 6 O at 2.12–2.15 Å
Sn ×4; neighbours 6 O at 2.05–2.06 Å
O ×4; neighbours 1 Sn at 2.06 Å, 1 Tb at 2.15 Å, 3 Ba at 2.75–3.12 Å, 1 Sr at 2.99 Å
O ×4; neighbours 1 Sn at 2.06 Å, 1 Tb at 2.14 Å, 2 Sr at 2.62–2.95 Å, 2 Ba at 2.96–3.26 Å
O ×4; neighbours 1 Sn at 2.05 Å, 1 Tb at 2.13 Å, 2 Ba at 2.73–3.04 Å, 2 Sr at 2.85–3.14 Å
O ×4; neighbours 1 Sn at 2.05 Å, 1 Tb at 2.12 Å, 3 Sr at 2.65–3.22 Å, 1 Ba at 2.88 Å
O ×4; neighbours 1 Sn at 2.06 Å, 1 Tb at 2.14 Å, 2 Sr at 2.60–3.28 Å, 2 Ba at 2.92–3.00 Å
O ×4; neighbours 1 Sn at 2.05 Å, 1 Tb at 2.14 Å, 2 Sr at 2.63–3.24 Å, 2 Ba at 2.91–2.99 Å
Volume 143.2 Å³ per formula unit, formation energy -2.980 eV/atom